Relaxed crystal structure (calculated, ±1.2 kcal/mol per atom)

### H5NO2
Space group P2_1/c (No. 14), 32 atoms in the conventional cell
Cell: a = 5.965 Å, b = 13.557 Å, c = 4.479 Å, β = 108.12 °
H ×4 at 0.7304 0.2326 0.8465; neighbours 1 O at 0.98 Å
H ×4 at 0.7970 0.1323 0.7212; neighbours 1 O at 0.98 Å
H ×4 at 0.3883 0.1824 0.4866; neighbours 1 O at 0.98 Å
H ×4 at 0.1936 0.2325 0.2205; neighbours 1 O at 0.98 Å
H ×4 at 0.8938 0.9420 0.7476; neighbours 1 N at 1.03 Å
N ×4 at 0.9343 0.4916 0.3644; neighbours 1 H at 1.03 Å, 1 N at 1.24 Å
O ×4 at 0.7056 0.1927 0.6570; neighbours 2 H at 0.98 Å
O ×4 at 0.2172 0.1896 0.4034; neighbours 2 H at 0.98 Å
Volume 86.1 Å³ per formula unit, formation energy -137 kcal/mol